## Relaxed crystal structures (computed, ±1.5 kcal/mol per atom)

KTm
Space group P-6m2 (No. 187), 2 atoms in the conventional cell
Cell: a = 4.123 Å, c = 7.256 Å
K ×1 at 0.3333 0.6667 0.0000; neighbours 6 K at 4.12 Å, 6 Tm at 4.34 Å
Tm ×1 at 0.0000 0.0000 0.5000; neighbours 6 Tm at 4.12 Å, 6 K at 4.34 Å
Volume 106.8 Å³ per formula unit, formation energy 23 kcal/mol
Same arrangement of atoms: CeEr, CdSn, LiIr, NdZr

K3Tm
Space group Pm-3m (No. 221), 4 atoms in the conventional cell
Cell: a = 6.291 Å
K ×3 at 0.0000 0.5000 0.5000; neighbours 8 K at 4.45 Å, 4 Tm at 4.45 Å
Tm ×1 at 0.0000 0.0000 0.0000; neighbours 12 K at 4.45 Å
Volume 248.9 Å³ per formula unit, formation energy 30 kcal/mol
Same arrangement of atoms: CoPt3, NdSm3, Mg3Sc, SrEu3

KU3
Space group Cmcm (No. 63), 16 atoms in the conventional cell
Cell: a = 3.736 Å, b = 15.427 Å, c = 8.682 Å
K ×4 at 0.5000 0.4730 0.2500; neighbours 4 K at 3.74–4.42 Å, 13 U at 4.01–4.76 Å
U ×8 at 0.5000 0.1829 0.0646; neighbours 10 U at 2.63–4.77 Å, 5 K at 4.07–4.76 Å
U ×4 at 0.0000 0.2428 0.2500; neighbours 16 U at 2.63–4.77 Å, 3 K at 4.01–4.16 Å
Volume 125.1 Å³ per formula unit, formation energy 71 kcal/mol

K3V
Space group I4/mmm (No. 139), 8 atoms in the conventional cell
Cell: a = 6.013 Å, c = 10.694 Å
K ×4 at 0.5000 0.0000 0.7500; neighbours 4 V at 4.02 Å, 8 K at 4.02–4.25 Å
K ×2 at 0.0000 0.0000 0.5000; neighbours 8 K at 4.02 Å, 4 V at 4.25 Å
V ×2 at 0.0000 0.0000 0.0000; neighbours 12 K at 4.02–4.25 Å
Volume 193.3 Å³ per formula unit, formation energy 81 kcal/mol
Same arrangement of atoms: CsCa3

---

## Isostructural K3M, M = Mg, Ca and Ba, Pm-3m (No. 221) (±0.05 eV per atom)

compound,a (Å),volume per formula unit (Å³),M–K distance (Å),energy of formation (eV per formula unit)
K3Mg,5.985,214.4,4.23,0.60
K3Ca,6.292,249.2,4.45,0.54
K3Ba,6.495,274.0,4.59,0.43

---

## Relaxed crystal structures (±5 kJ/mol per atom)

KLuP2O7
Space group P2_1/c (No. 14), 44 atoms in the conventional cell
Cell: a = 7.501 Å, b = 10.767 Å, c = 8.518 Å, β = 107.17 °
K ×4 at 0.3273 0.1805 0.9314
Lu ×4 at 0.7319 0.4043 0.2534
P ×4 at 0.6307 0.3978 0.8139
P ×4 at 0.9463 0.3559 0.6938
O ×4 at 0.6319 0.0966 0.4898
O ×4 at 0.1681 0.8854 0.9798
O ×4 at 0.5141 0.5004 0.7104
O ×4 at 0.1589 0.9219 0.6883
O ×4 at 0.1384 0.4139 0.7405
O ×4 at 0.9600 0.2811 0.2365
O ×4 at 0.5704 0.2291 0.2384
Volume 164.3 Å³ per formula unit, formation energy -3204 kJ/mol

RbK2LuV2O8
Space group P-3m1 (No. 164), 14 atoms in the conventional cell
Cell: a = 5.869 Å, c = 7.545 Å
K ×2 at 0.3333 0.6667 0.6839
Rb ×1 at 0.0000 0.0000 0.0000
Lu ×1 at 0.0000 0.0000 0.5000
V ×2 at 0.3333 0.6667 0.2456
O ×2 at 0.3333 0.6667 0.0271
O ×6 at 0.1736 0.8264 0.3269
Volume 225.1 Å³ per formula unit, formation energy -3714 kJ/mol

KLuS2O10
Space group P2_1/c (No. 14), 56 atoms in the conventional cell
Cell: a = 10.776 Å, b = 7.929 Å, c = 9.625 Å, β = 104.48 °
K ×4 at 0.1254 0.7470 0.1579
Lu ×4 at 0.3283 0.2334 0.0302
S ×4 at 0.1256 0.2503 0.6829
S ×4 at 0.5251 0.1277 0.8108
O ×4 at 0.1898 0.4021 0.6410
O ×4 at 0.9886 0.2526 0.6219
O ×4 at 0.1503 0.2434 0.8415
O ×4 at 0.1889 0.1060 0.6294
O ×4 at 0.5295 0.9558 0.8695
O ×4 at 0.4920 0.1141 0.6520
O ×4 at 0.4161 0.2191 0.8465
O ×4 at 0.6445 0.2155 0.8671
O ×4 at 0.7027 0.4711 0.0807
O ×4 at 0.7313 0.4506 0.5941
Volume 199.0 Å³ per formula unit, formation energy -2204 kJ/mol

K2LuSbO7
Space group P1 (No. 1), 22 atoms in the conventional cell
Cell: a = 7.554 Å, b = 7.702 Å, c = 7.827 Å, α = 99.77 °, β = 117.61 °, γ = 110.16 °
K ×1 at 0.9514 0.4430 0.4746
K ×1 at 0.0200 0.0687 0.9987
K ×1 at 0.5384 0.9988 0.5058
K ×1 at 0.5024 0.4917 0.4979
Lu ×1 at 0.4634 0.9604 0.9908
Lu ×1 at 0.4789 0.4624 0.9652
Sb ×1 at 0.0468 0.5791 0.0215
Sb ×1 at 0.0022 0.9767 0.4710
O ×1 at 0.1707 0.5865 0.3052
O ×1 at 0.8488 0.8601 0.6000
O ×1 at 0.2633 0.4811 0.0703
O ×1 at 0.7516 0.0041 0.2755
O ×1 at 0.8556 0.6872 0.2545
O ×1 at 0.2218 0.8416 0.0610
O ×1 at 0.6428 0.2717 0.0301
O ×1 at 0.1957 0.2608 0.6549
O ×1 at 0.1921 0.8844 0.6641
O ×1 at 0.8350 0.6818 0.0570
O ×1 at 0.5144 0.2626 0.1375
O ×1 at 0.8038 0.3967 0.7515
O ×1 at 0.2105 0.0916 0.3853
O ×1 at 0.4903 0.7090 0.8276
Volume 173.9 Å³ per formula unit, formation energy -1791 kJ/mol

K3LuSi3O9
Space group Pmn2_1 (No. 31), 64 atoms in the conventional cell
Cell: a = 13.713 Å, b = 5.759 Å, c = 12.701 Å
K ×2 at 0.5000 0.3166 0.3110
K ×2 at 0.0000 0.3445 0.3489
K ×4 at 0.7071 0.8461 0.6254
K ×2 at 0.5000 0.7217 0.1064
K ×2 at 0.0000 0.6903 0.0622
Lu ×4 at 0.2395 0.6614 0.9601
Si ×4 at 0.1156 0.8386 0.4407
Si ×4 at 0.7146 0.3364 0.7468
Si ×4 at 0.1105 0.1813 0.8684
O ×4 at 0.1373 0.0973 0.4810
O ×4 at 0.3684 0.0579 0.4285
O ×4 at 0.8134 0.6756 0.1250
O ×4 at 0.1702 0.6350 0.5020
O ×4 at 0.1345 0.8249 0.3119
O ×2 at 0.0000 0.1657 0.8137
O ×4 at 0.3830 0.5875 0.4375
O ×4 at 0.6783 0.7923 0.2616
O ×2 at 0.5000 0.2195 0.9547
O ×4 at 0.7856 0.4082 0.2966
Volume 250.7 Å³ per formula unit, formation energy -4748 kJ/mol

K3Mg
Space group Fm-3m (No. 225), 16 atoms in the conventional cell
Cell: a = 9.427 Å
K ×4 at 0.0000 0.0000 0.5000
K ×8 at 0.2500 0.2500 0.7500
Mg ×4 at 0.0000 0.0000 0.0000
Volume 209.4 Å³ per formula unit, formation energy 56 kJ/mol

---

## Isostructural KG3, G = La, Ce, Pr and Eu, Pm-3m (No. 221) (±0.05 eV/atom)

compound  a (Å)  volume per formula unit (Å³)  shortest distance from G (Å)  formation energy (eV/atom)
KLa3      5.473  163.9                         3.87                          0.434
KCe3      5.362  154.1                         3.79                          0.527
KPr3      5.328  151.3                         3.77                          0.520
KEu3      5.983  214.2                         4.23                          0.146

---

## Isostructural KA, A = Cl, Br and I, Fm-3m (No. 225) (±0.03 eV per atom)

- KCl: a 6.225 Å, volume per formula unit 60.3 Å³, A–K distance 3.11 Å, formation energy -4.53 eV per formula unit
- KBr: a 6.528 Å, volume per formula unit 69.6 Å³, A–K distance 3.26 Å, formation energy -4.01 eV per formula unit
- KI: a 6.983 Å, volume per formula unit 85.1 Å³, A–K distance 3.49 Å, formation energy -3.41 eV per formula unit

---

## Relaxed crystal structures (±0.007 eV/atom)

### K
Space group P-1 (No. 2), 8 atoms in the conventional cell
Cell: a = 4.564 Å, b = 10.802 Å, c = 11.849 Å, α = 94.09 °, β = 93.38 °, γ = 100.66 °
K ×2 at 0.6170 0.8130 0.9378; neighbours 12 K at 4.53–4.95 Å
K ×2 at 0.3713 0.6885 0.5630; neighbours 12 K at 4.56–4.87 Å
K ×2 at 0.1390 0.5610 0.1866; neighbours 12 K at 4.53–4.95 Å
K ×2 at 0.1123 0.0641 0.6880; neighbours 12 K at 4.56–4.91 Å
Volume 71.4 Å³ per formula unit, formation energy 0.002 eV/atom

### K
Space group Pm-3m (No. 221), 1 atoms in the conventional cell
Cell: a = 4.242 Å
K ×1 at 0.0000 0.0000 0.0000; neighbours 6 K at 4.24 Å
Volume 76.3 Å³ per formula unit, formation energy 0.109 eV/atom
Same arrangement of atoms: Se, As, Sb

---

## Relaxed crystal structures (±0.05 eV per atom)

### K2Ba7Si16O40
Space group C2/m (No. 12), 130 atoms in the conventional cell
Cell: a = 31.923 Å, b = 7.693 Å, c = 8.166 Å, β = 100.51 °
K ×4 at 0.4597 0.5000 0.7272
Ba ×4 at 0.1144 0.5000 0.3035
Ba ×4 at 0.2295 0.5000 0.0964
Ba ×4 at 0.3510 0.5000 0.9421
Ba ×2 at 0.0000 0.5000 0.5000
Si ×8 at 0.3329 0.7977 0.2491
Si ×8 at 0.2996 0.7092 0.5697
Si ×8 at 0.4543 0.7968 0.0250
Si ×8 at 0.4261 0.7006 0.3475
O ×4 at 0.1599 0.5000 0.8007
O ×4 at 0.4428 0.5000 0.3641
O ×4 at 0.0447 0.5000 0.0310
O ×4 at 0.3067 0.5000 0.5622
O ×8 at 0.4334 0.7947 0.5216
O ×8 at 0.3168 0.7829 0.7498
O ×8 at 0.3273 0.7994 0.4430
O ×8 at 0.4559 0.7940 0.2275
O ×8 at 0.2960 0.7146 0.1184
O ×8 at 0.3775 0.6961 0.2433
O ×4 at 0.2500 0.7500 0.5000
O ×8 at 0.4151 0.7080 0.9129
O ×4 at 0.0000 0.2127 0.0000
Volume 985.9 Å³ per formula unit, formation energy −212.06 eV per formula unit

### Ca7Al3Si10N21
Space group P1 (No. 1), 82 atoms in the conventional cell
Cell: a = 4.986 Å, b = 5.629 Å, c = 34.090 Å, α = 85.53 °, β = 89.96 °, γ = 89.91 °
Ca: neighbours 6 to 9 N at 2.24–3.20 Å
Al: neighbours 4 N at 1.77–1.98 Å
Si: neighbours 4 N at 1.62–1.89 Å
N: neighbours 1 to 3 Si at 1.62–1.89 Å, 1 to 4 Ca at 2.24–3.20 Å, 0 to 1 Al at 1.77–1.98 Å
Volume 476.9 Å³ per formula unit, formation energy −53.75 eV per formula unit

### Li3CoFe3O8
Space group Cm (No. 8), 30 atoms in the conventional cell
Cell: a = 10.076 Å, b = 5.753 Å, c = 4.965 Å, β = 108.60 °
Li ×2 at 0.2509 0.5000 0.4981
Li ×4 at 0.2497 0.7600 0.9999
Fe ×4 at 0.0011 0.7554 0.5019
Fe ×2 at 0.4979 0.0000 0.9971
Co ×2 at 0.0016 0.0000 0.0059
O ×4 at 0.1075 0.7399 0.2216
O ×2 at 0.1109 0.5000 0.7522
O ×2 at 0.1118 0.0000 0.7590
O ×2 at 0.3854 0.5000 0.2557
O ×2 at 0.3913 0.0000 0.2358
O ×4 at 0.3931 0.2564 0.7805
Volume 136.4 Å³ per formula unit, formation energy −26.17 eV per formula unit

---

## Crystal structures of KBaMg14 (±2 kcal/mol)

A) Cm, 424.5 Å³ per formula unit, relative energy 0.0 kcal/mol; a = 6.534 Å, b = 10.174 Å, c = 12.878 Å, β = 97.4 °
   K: 4 Ba at 3.27–5.09 Å, 11 Mg at 3.49–4.03 Å
   Ba: 4 K at 3.27–5.09 Å, 11 Mg at 3.50–4.07 Å
   Mg: 6 to 12 Mg at 3.06–3.32 Å, 0 to 2 K at 3.49–4.03 Å, 0 to 2 Ba at 3.50–4.07 Å

B) P-6m2, 431.5 Å³ per formula unit, relative energy 24.8 kcal/mol; a = 6.868 Å, c = 10.563 Å
   K: 12 Mg at 3.38–3.43 Å
   Ba: 12 Mg at 3.42–3.44 Å
   Mg: 8 to 12 Mg at 3.16–3.49 Å, 0 to 2 K at 3.38–3.43 Å, 0 to 2 Ba at 3.42–3.44 Å

---

## Relaxed crystal structure (±1.2 kcal/mol per atom)

KBa3
Space group Fm-3m (No. 225), 16 atoms in the conventional cell
Cell: a = 10.127 Å
K ×4 at 0.0000 0.0000 0.0000; neighbours 14 Ba at 4.39–5.06 Å
Ba ×8 at 0.7500 0.2500 0.7500; neighbours 4 K at 4.39 Å, 10 Ba at 4.39–5.06 Å
Ba ×4 at 0.5000 0.0000 0.0000; neighbours 8 Ba at 4.39 Å, 6 K at 5.06 Å
Volume 259.7 Å³ per formula unit, formation energy 10 kcal/mol
Same arrangement of atoms: Eu3Ta, W3Si, Ti3Ta, Cr3Zn

---

## Crystal structures of K2BaMgCoN6O12 (±7 meV/atom)

A) Cm, 322.0 Å³ per formula unit, relative energy 35 meV/atom
   K: 7 O at 2.65–3.46 Å
   Ba: 12 O at 2.72–3.03 Å
   Mg: 4 O at 1.89–1.94 Å
   Co: 5 N at 1.96–2.10 Å
   N: 2 O at 1.22–1.41 Å, 0 to 1 Co at 1.96–2.10 Å
   O: 1 N at 1.22–1.41 Å, 0 to 2 K at 2.65–3.46 Å, 1 Ba at 2.72–3.03 Å, 0 to 1 Mg at 1.89–1.94 Å

B) P1, 314.1 Å³ per formula unit, relative energy 0 meV/atom
   K: 9 O at 2.63–3.40 Å
   Ba: 11 O at 2.68–3.37 Å
   Mg: 6 O at 2.03–2.25 Å
   Co: 4 N at 1.90–2.04 Å, 1 O at 1.98 Å
   N: 2 O at 1.22–1.40 Å, 0 to 1 Co at 1.90–2.04 Å
   O: 1 N at 1.22–1.40 Å, 0 to 1 Mg at 2.03–2.25 Å, 0 to 1 Ba at 2.68–3.37 Å, 0 to 2 K at 2.63–3.40 Å, 0 to 1 Co at 1.98 Å